## Crystal structures (computed, from a machine-learned potential, ±1.2 kcal/mol per atom)

RhN3Cl6O
Space group Pnma (No. 62), 44 atoms in the conventional cell
Cell: a = 10.933 Å, b = 7.201 Å, c = 12.551 Å
Rh ×4 at 0.7258 0.7500 0.4155
N ×4 at 0.9422 0.7500 0.0293
N ×4 at 0.5081 0.7500 0.1325
N ×4 at 0.7056 0.7500 0.8847
Cl ×4 at 0.8833 0.7500 0.2917
Cl ×4 at 0.5699 0.7500 0.5406
Cl ×8 at 0.6326 0.5168 0.3142
Cl ×8 at 0.8215 0.5245 0.5183
O ×4 at 0.1273 0.7500 0.6689
Volume 247.0 Å³ per formula unit, formation energy 119 kcal/mol

---

K2Nb3Cl9
Space group C2/m (No. 12), 56 atoms in the conventional cell
Cell: a = 9.973 Å, b = 16.408 Å, c = 9.350 Å, β = 115.05 °
K ×8 at 0.6051 0.8380 0.8187
Nb ×8 at 0.1376 0.0888 0.6437
Nb ×4 at 0.1196 0.0000 0.3649
Cl ×8 at 0.4786 0.3950 0.1743
Cl ×8 at 0.6900 0.8001 0.1730
Cl ×4 at 0.2683 0.0000 0.2002
Cl ×4 at 0.6733 0.0000 0.1637
Cl ×4 at 0.5000 0.2900 0.5000
Cl ×8 at 0.3025 0.8942 0.5102
Volume 346.5 Å³ per formula unit, formation energy -560 kcal/mol

---

KYH4P2O9
Space group P2_1/c (No. 14), 68 atoms in the conventional cell
Cell: a = 7.657 Å, b = 10.442 Å, c = 10.069 Å, β = 93.08 °
K ×4 at 0.2470 0.7156 0.3540
Y ×4 at 0.2494 0.1216 0.1686
P ×4 at 0.4664 0.3502 0.3739
P ×4 at 0.1024 0.3951 0.3333
H ×4 at 0.9219 0.0748 0.3705
H ×4 at 0.9622 0.1897 0.4606
H ×4 at 0.3490 0.1148 0.4580
H ×4 at 0.2185 0.9978 0.4534
O ×4 at 0.0720 0.3546 0.4748
O ×4 at 0.0833 0.2852 0.2358
O ×4 at 0.4350 0.1966 0.0130
O ×4 at 0.4602 0.2422 0.2745
O ×4 at 0.3716 0.9313 0.1325
O ×4 at 0.8756 0.1227 0.4437
O ×4 at 0.2837 0.0567 0.3994
O ×4 at 0.9999 0.0114 0.2143
O ×4 at 0.3035 0.4444 0.3325
Volume 201.0 Å³ per formula unit, formation energy -927 kcal/mol

---

Zr6Zn23Ge
Space group Fm-3m (No. 225), 120 atoms in the conventional cell
Cell: a = 12.350 Å
Zr ×24 at 0.7863 0.0000 0.0000
Zn ×32 at 0.1240 0.6240 0.1240
Zn ×24 at 0.0000 0.7500 0.2500
Zn ×32 at 0.8359 0.8359 0.8359
Zn ×4 at 0.0000 0.5000 0.0000
Ge ×4 at 0.0000 0.0000 0.0000
Volume 470.9 Å³ per formula unit, formation energy -208 kcal/mol
Same arrangement of atoms: Mg23Ce6Sb, Mg23La6P, Mg23La6Si, Mg23Ce6Si

---

Na6Cd7S10
Space group Cm (No. 8), 46 atoms in the conventional cell
Cell: a = 26.291 Å, b = 4.126 Å, c = 10.304 Å, β = 108.07 °
Na ×2 at 0.7925 0.5000 0.3764
Na ×2 at 0.6996 0.0000 0.5845
Na ×2 at 0.8798 0.0000 0.2495
Na ×2 at 0.6073 0.5000 0.7587
Na ×2 at 0.5107 0.5000 0.1839
Na ×2 at 0.9968 0.0000 0.8183
Cd ×2 at 0.9370 0.5000 0.5191
Cd ×2 at 0.5538 0.0000 0.4760
Cd ×2 at 0.6536 0.5000 0.2972
Cd ×2 at 0.8407 0.0000 0.7127
Cd ×2 at 0.7489 0.5000 0.9004
Cd ×2 at 0.8913 0.5000 0.0310
Cd ×2 at 0.6500 0.0000 0.0481
S ×2 at 0.9638 0.5000 0.2911
S ×2 at 0.5281 0.0000 0.6921
S ×2 at 0.6113 0.5000 0.4820
S ×2 at 0.8787 0.0000 0.5133
S ×2 at 0.8163 0.5000 0.1256
S ×2 at 0.6863 0.0000 0.8508
S ×2 at 0.7111 0.0000 0.3043
S ×2 at 0.7813 0.5000 0.6855
S ×2 at 0.5914 0.5000 0.0497
S ×2 at 0.9186 0.0000 0.9328
Volume 531.4 Å³ per formula unit, formation energy -529 kcal/mol

---

TbMoB4
Space group Pbam (No. 55), 24 atoms in the conventional cell
Cell: a = 6.016 Å, b = 11.631 Å, c = 3.610 Å
Tb ×4 at 0.1265 0.8499 0.0000
B ×4 at 0.2864 0.6860 0.5000
B ×4 at 0.3661 0.5321 0.5000
B ×4 at 0.3856 0.9526 0.5000
B ×4 at 0.4759 0.8067 0.5000
Mo ×4 at 0.1286 0.5834 0.0000
Volume 63.1 Å³ per formula unit, formation energy -91 kcal/mol

---

K2MgSm2Mo4O16
Space group P1 (No. 1), 25 atoms in the conventional cell
Cell: a = 7.190 Å, b = 7.521 Å, c = 7.933 Å, α = 64.56 °, β = 66.40 °, γ = 80.14 °
K ×1 at 0.8222 0.4489 0.3823
K ×1 at 0.0751 0.3915 0.7662
Sm ×1 at 0.5547 0.9822 0.2131
Sm ×1 at 0.4999 0.0444 0.7447
Mg ×1 at 0.1355 0.7927 0.0598
Mo ×1 at 0.0395 0.0415 0.2770
Mo ×1 at 0.9885 0.9329 0.7270
Mo ×1 at 0.4425 0.4690 0.2244
Mo ×1 at 0.5384 0.5676 0.7532
O ×1 at 0.0116 0.2848 0.1405
O ×1 at 0.0044 0.6921 0.8918
O ×1 at 0.1819 0.5213 0.3148
O ×1 at 0.7973 0.5667 0.6599
O ×1 at 0.4984 0.2553 0.4119
O ×1 at 0.4923 0.7844 0.5641
O ×1 at 0.2955 0.9661 0.1009
O ×1 at 0.7453 0.0414 0.8744
O ×1 at 0.1959 0.9990 0.4444
O ×1 at 0.8272 0.9976 0.5493
O ×1 at 0.5333 0.3457 0.0440
O ×1 at 0.4195 0.6932 0.9387
O ×1 at 0.8900 0.8866 0.2300
O ×1 at 0.1668 0.0349 0.7873
O ×1 at 0.5768 0.6525 0.2106
O ×1 at 0.4577 0.3755 0.7231
Volume 355.0 Å³ per formula unit, formation energy -1425 kcal/mol

---

CuPr5Se8
Space group I-4 (No. 82), 28 atoms in the conventional cell
Cell: a = 8.706 Å, c = 8.951 Å
Pr ×8 at 0.6274 0.2484 0.6316
Pr ×2 at 0.0000 0.5000 0.7500
Cu ×2 at 0.0000 0.0000 0.5000
Se ×8 at 0.5782 0.3197 0.3148
Se ×8 at 0.3096 0.0667 0.5429
Volume 339.3 Å³ per formula unit, formation energy -634 kcal/mol


## Crystal structures (±5 kJ/mol per atom)

Nd6V4Al43
Space group P6_3/mcm (No. 193), 106 atoms in the conventional cell
Cell: a = 10.983 Å, c = 17.819 Å
Nd ×12 at 0.0000 0.4713 0.0954; neighbours 15 Al at 3.08–3.48 Å, 1 Nd at 3.46 Å, 1 V at 3.55 Å
Al ×12 at 0.5969 0.4516 0.2500; neighbours 1 V at 2.68 Å, 7 Al at 2.76–2.83 Å, 2 Nd at 3.08 Å
Al ×12 at 0.0000 0.8440 0.6155; neighbours 2 V at 2.68 Å, 9 Al at 2.73–2.97 Å, 1 Nd at 3.48 Å
Al ×12 at 0.4943 0.2471 0.0000; neighbours 6 Al at 2.75–2.84 Å, 4 Nd at 3.10–3.38 Å
Al ×6 at 0.0000 0.8550 0.2500; neighbours 2 V at 2.54 Å, 10 Al at 2.76–2.91 Å
Al ×8 at 0.6667 0.3333 0.1280; neighbours 9 Al at 2.73–2.83 Å, 3 Nd at 3.24 Å
Al ×12 at 0.0000 0.7493 0.0299; neighbours 9 Al at 2.75–2.95 Å, 1 V at 2.80 Å, 2 Nd at 3.27–3.29 Å
Al ×24 at 0.3917 0.2329 0.1659; neighbours 1 V at 2.68 Å, 8 Al at 2.73–3.02 Å, 2 Nd at 3.08–3.34 Å
V ×2 at 0.0000 0.0000 0.0000; neighbours 12 Al at 2.68–2.80 Å
V ×6 at 0.0000 0.2668 0.2500; neighbours 10 Al at 2.54–2.69 Å, 2 Nd at 3.55 Å
Volume 930.7 Å³ per formula unit, formation energy -1749 kJ/mol
Same arrangement of atoms: Dy6Cr4Al43, Er6Mn4Al43, Y6Cr4Al43, Tm6Cr4Al43

Fe3Ga
Space group P6_3/mmc (No. 194), 8 atoms in the conventional cell
Cell: a = 5.162 Å, c = 4.202 Å
Ga ×2 at 0.3333 0.6667 0.7500; neighbours 12 Fe at 2.58–2.61 Å
Fe ×6 at 0.8393 0.1607 0.7500; neighbours 8 Fe at 2.49–2.67 Å, 4 Ga at 2.58–2.61 Å
Volume 48.5 Å³ per formula unit, formation energy -41 kJ/mol
Same arrangement of atoms: Tb3Sm, Pd3Hg, Tb3Nd, Ba3Er

WCoAl
Space group Amm2 (No. 38), 24 atoms in the conventional cell
Cell: a = 7.732 Å, b = 4.886 Å, c = 8.232 Å
Al ×4 at 0.2626 0.0000 0.0094; neighbours 4 Co at 2.33–2.37 Å, 2 Al at 2.54 Å, 6 W at 2.75–2.88 Å
Al ×4 at 0.0000 0.2430 0.4054; neighbours 2 Co at 2.36–2.43 Å, 4 Al at 2.37–2.54 Å, 6 W at 2.80–2.89 Å
Co ×2 at 0.0000 0.0000 0.1582; neighbours 6 Al at 2.36–2.43 Å, 6 W at 2.88–2.91 Å
Co ×4 at 0.5000 0.7623 0.5875; neighbours 4 Co at 2.30–2.56 Å, 2 Al at 2.33 Å, 6 W at 2.69–2.78 Å
Co ×2 at 0.5000 0.0000 0.8286; neighbours 4 Co at 2.30–2.49 Å, 2 Al at 2.36 Å, 6 W at 2.70–2.80 Å
W ×4 at 0.1978 0.0000 0.6654; neighbours 5 Co at 2.69–2.88 Å, 7 Al at 2.80–2.89 Å, 4 W at 2.87–3.06 Å
W ×4 at 0.3244 0.0000 0.3379; neighbours 4 W at 2.72–2.99 Å, 7 Co at 2.72–2.91 Å, 5 Al at 2.75–2.86 Å
Volume 38.9 Å³ per formula unit, formation energy -54 kJ/mol

SrSb2
Space group P2_1/m (No. 11), 6 atoms in the conventional cell
Cell: a = 4.889 Å, b = 4.237 Å, c = 9.157 Å, β = 100.80 °
Sr ×2 at 0.6060 0.2500 0.2155; neighbours 10 Sb at 3.36–4.01 Å, 4 Sr at 4.24–4.43 Å
Sb ×2 at 0.1916 0.2500 0.4809; neighbours 2 Sb at 2.89 Å, 4 Sr at 3.39–3.49 Å
Sb ×2 at 0.9319 0.2500 0.8890; neighbours 2 Sb at 2.93 Å, 6 Sr at 3.36–4.01 Å
Volume 93.2 Å³ per formula unit, formation energy -228 kJ/mol